# Median bond lengths in relaxed crystals (calculated)

bond	neighbours	average length, median (Å)	average length, middle 80% (Å)	crystals	example
Ti(IV)–O	6	1.95	1.92–1.98	416	Nd5GaTi4O17
V(IV)–O	6	1.90	1.88–1.95	171	Li6V3P8O29
Cr(IV)–O	6	1.90	1.88–1.96	103	LiCr2P3O12
Mn(IV)–O	6	1.90	1.87–1.93	147	LiMn2P3O12
Fe(IV)–O	6	1.92	1.86–2.02	125	Li2FeP2O8
Co(IV)–O	6	1.88	1.85–1.93	101	Li2CoO3
Ni(IV)–O	6	1.87	1.85–1.95	59	NiP4O12
Cu(IV)–O	6	1.93	1.88–1.98	7	Ba7SrCu8O24

---

| bond | neighbours | average length, median (Å) | average length, middle 80% (Å) | crystals | example |
| --- | --- | --- | --- | --- | --- |
| V(V)–O | 4 | 1.72 | 1.70–1.74 | 181 | K2MgV2O7 |
| Cr(V)–O | 4 | 1.70 | 1.64–1.72 | 55 | GdCrO4 |
| Mn(V)–O | 4 | 1.70 | 1.69–1.71 | 20 | Na3MnO4 |
| Fe(V)–O | 4 | 1.72 | 1.68–1.73 | 10 | Li6FeO5F |

---

bond     neighbours  average length, median (Å)  average length, middle 80% (Å)  crystals  example
V(V)–O   6           1.87                        1.85–1.89                       83        Li3V3P8O29
Cr(V)–O  6           1.88                        1.84–1.98                       26        YCr3O9
Mn(V)–O  6           1.88                        1.86–1.91                       20        BaCaNdMnO6
Fe(V)–O  6           1.87                        1.83–1.99                       37        BaSrFe4O12
Co(V)–O  6           1.86                        1.82–1.91                       9         BaSrCo4O12

---

bond: Fe–S, Ni–S, Cu–S, Zn–S
neighbours: 3, 3, 3, 3
average length, median (Å): 2.26, 2.23, 2.27, 2.28
average length, middle 80% (Å): 2.24–2.33, 2.20–2.36, 2.23–2.33, 2.25–2.34
crystals: 6, 4, 158, 7
example: Cs9Fe2S7, Ni3S, CsCuPS3, ZnS

---

{"bond": "Mn(II)–S", "neighbours": "4", "average length, median (Å)": "2.43", "average length, middle 80% (Å)": "2.40–2.45", "crystals": "37", "example": "Ba2MnS3"}
{"bond": "Fe(II)–S", "neighbours": "4", "average length, median (Å)": "2.37", "average length, middle 80% (Å)": "2.32–2.38", "crystals": "31", "example": "CdFeS2"}
{"bond": "Co(II)–S", "neighbours": "4", "average length, median (Å)": "2.33", "average length, middle 80% (Å)": "2.26–2.36", "crystals": "17", "example": "Cs2CoS2"}
{"bond": "Ni(II)–S", "neighbours": "4", "average length, median (Å)": "2.21", "average length, middle 80% (Å)": "2.20–2.23", "crystals": "5", "example": "Cs2Ni3S4"}
{"bond": "Cu(II)–S", "neighbours": "4", "average length, median (Å)": "2.30", "average length, middle 80% (Å)": "2.26–2.32", "crystals": "6", "example": "Li10Cu4S9"}
{"bond": "Zn(II)–S", "neighbours": "4", "average length, median (Å)": "2.35", "average length, middle 80% (Å)": "2.32–2.38", "crystals": "67", "example": "Ba6Zn6ZrS14"}

---

bond   neighbours  average length, median (Å)  average length, middle 80% (Å)  crystals  example
Sc–Se  6           2.70                        2.68–2.71                       22        Sc2Se3
Ti–Se  6           2.58                        2.55–2.60                       51        FeTi2Se4
V–Se   6           2.54                        2.50–2.58                       43        Cr3GaVSe8
Cr–Se  6           2.53                        2.50–2.58                       117       CuCrHfSe4
Mn–Se  6           2.71                        2.62–2.76                       45        Ce4MnSe6O
Fe–Se  6           2.56                        2.40–2.67                       59        Dy3GaFeSe7
Co–Se  6           2.45                        2.41–2.56                       41        CoMnSe2
Ni–Se  6           2.48                        2.44–2.59                       35        CoNi2Se4
Cu–Se  6           2.65                        2.55–2.95                       18        CuBiP2Se6